## Mixtures of solids and their lowest-energy products at 0 K (calculated)

AuF3 + GaF3: no products of lower energy found
ZrI4 + LiI: no products of lower energy found
Ho2O3 + Pm2O3: no products of lower energy found
YbBr3 + HfBr4: no products of lower energy found

---

2 AuF3 + 3 Cu = 2 Au + 3 CuF2   -9.12 ± 0.2 eV
Tm2Se3 + MoSe2: no products of lower energy found

---

AuF3 + Xe: no products of lower energy found
PF5 + MnF4: no products of lower energy found
3 CdCl2 + 2 Tl = Cd + 2 TlCdCl3   -0.57 ± 0.2 eV
SmF3 + SbF3: no products of lower energy found

---

## Fe3Au polymorphs (±3 kJ/mol)

1) P6_3/mmc, 53.1 Å³ per formula unit, relative energy 7.9 kJ/mol; a = 5.315 Å, c = 4.338 Å
   Fe (0.317, 0.159, 0.750): 8 Fe at 2.53–2.78 Å, 4 Au at 2.66–2.70 Å
   Au (0.667, 0.333, 0.250): 12 Fe at 2.66–2.70 Å
2) I4/mmm, 53.1 Å³ per formula unit, relative energy 0.0 kJ/mol; a = 3.717 Å, c = 7.681 Å
   Fe (0.000, 0.500, 0.250): 8 Fe at 2.63–2.67 Å, 4 Au at 2.67 Å
   Fe (0.500, 0.500, 0.000): 4 Au at 2.63 Å, 8 Fe at 2.67 Å
   Au (0.500, 0.500, 0.500): 12 Fe at 2.63–2.67 Å

---

## Relaxed crystal structure (±3 kJ/mol per atom)

MgFeAuO2
Space group R3m (No. 160), 15 atoms in the conventional cell
Cell: a = 3.098 Å, c = 24.492 Å
Mg ×3 at 0.6667 0.3333 0.2267
Fe ×3 at 0.6667 0.3333 0.4475
Au ×3 at 0.3333 0.6667 0.3161
O ×3 at 0.3333 0.6667 0.4220
O ×3 at 0.0000 0.0000 0.1922
Volume 67.9 Å³ per formula unit, formation energy −703 kJ/mol

---

## Isostructural AAuGa, A = Eu, Tb, Ho, Er, Tm and Lu, C2/m (No. 12) (±5 kJ/mol per atom)

compound: EuAuGa, TbAuGa, HoAuGa, ErAuGa, TmAuGa, LuAuGa
a (Å): 10.590, 10.366, 10.311, 10.287, 10.271, 10.212
b (Å): 4.600, 4.438, 4.421, 4.413, 4.405, 4.383
c (Å): 7.505, 7.071, 6.984, 6.949, 6.922, 6.867
β (°): 132.6, 131.7, 131.6, 131.5, 131.5, 131.4
A–Au distance (Å): 3.12, 3.03, 3.01, 3.00, 2.99, 2.96
energy of formation (kJ/mol): -193, -247, -250, -249, -246, -238

---

## Relaxed crystal structure (±0.05 eV/atom)

AuGa2
Space group Fddd (No. 70), 24 atoms in the conventional cell, origin choice 2
Cell: a = 3.649 Å, b = 8.641 Å, c = 13.367 Å
Ga ×16 at 0.3750 0.3750 0.2125; neighbours 4 Ga at 2.55–2.97 Å, 4 Au at 2.62–2.84 Å
Au ×8 at 0.8750 0.3750 0.3750; neighbours 8 Ga at 2.62–2.84 Å
Volume 52.7 Å³ per formula unit, formation energy -0.088 eV/atom

---

## Isostructural LAuGa3, L = Ce, Pr, Nd and Sm, I4mm (No. 107) (±5 kJ/mol per atom)

compound  a (Å)  c (Å)   volume per formula unit (Å³)  formation energy (kJ/mol)
CeAuGa3   4.306  10.642  98.6                          -345
PrAuGa3   4.276  10.689  97.7                          -345
NdAuGa3   4.256  10.715  97.0                          -339
SmAuGa3   4.225  10.770  96.1                          -327